# Relaxed crystal structures (calculated, ±1.2 kcal/mol per atom)

### CuH14C3NCl3O2
Space group P2_1/c (No. 14), 96 atoms in the conventional cell
Cell: a = 7.403 Å, b = 7.731 Å, c = 16.466 Å, β = 91.67 °
Cu ×2 at 0.5000 0.0000 0.0000; neighbours 2 O at 1.97 Å, 4 Cl at 2.28–2.85 Å
Cu ×2 at 0.0000 0.5000 0.5000; neighbours 2 O at 2.00 Å, 4 Cl at 2.31–2.71 Å
H ×4 at 0.9637 0.7901 0.6948; neighbours 1 C at 1.09 Å
H ×4 at 0.5951 0.4071 0.2696; neighbours 1 C at 1.09 Å
H ×4 at 0.0817 0.8937 0.2350; neighbours 1 C at 1.09 Å
H ×4 at 0.1296 0.0231 0.6362; neighbours 1 C at 1.09 Å
H ×4 at 0.0974 0.8139 0.4842; neighbours 1 O at 0.98 Å
H ×4 at 0.9093 0.3069 0.7113; neighbours 1 C at 1.09 Å
H ×4 at 0.2597 0.0484 0.7283; neighbours 1 C at 1.09 Å
H ×4 at 0.5991 0.3143 0.0192; neighbours 1 O at 0.98 Å
H ×4 at 0.4717 0.2291 0.3086; neighbours 1 C at 1.09 Å
H ×4 at 0.4190 0.7900 0.7869; neighbours 1 C at 1.09 Å
H ×4 at 0.0651 0.3107 0.9580; neighbours 1 O at 0.98 Å
H ×4 at 0.2361 0.7658 0.1285; neighbours 1 N at 1.03 Å
H ×4 at 0.5671 0.8102 0.5419; neighbours 1 O at 0.98 Å
H ×4 at 0.6297 0.9858 0.3653; neighbours 1 C at 1.09 Å
C ×4 at 0.9174 0.2461 0.7708; neighbours 3 H at 1.09 Å, 1 N at 1.49 Å
C ×4 at 0.2518 0.5156 0.1695; neighbours 3 H at 1.09 Å, 1 N at 1.48 Å
C ×4 at 0.4128 0.7671 0.2266; neighbours 3 H at 1.09 Å, 1 N at 1.48 Å
N ×4 at 0.7543 0.2050 0.3160; neighbours 1 H at 1.03 Å, 3 C at 1.48 Å
Cl ×4 at 0.2467 0.0009 0.4126
Cl ×4 at 0.7173 0.0051 0.1008; neighbours 2 Cu at 2.28–2.71 Å
Cl ×4 at 0.7949 0.5861 0.3998; neighbours 2 Cu at 2.31–2.85 Å
O ×4 at 0.9546 0.2481 0.9714; neighbours 2 H at 0.98 Å, 1 Cu at 2.00 Å
O ×4 at 0.5414 0.2539 0.4756; neighbours 2 H at 0.98 Å, 1 Cu at 1.97 Å
Volume 235.5 Å³ per formula unit, formation energy -317 kcal/mol

---

### CuH8C4N8Cl2O2
Space group P-1 (No. 2), 25 atoms in the conventional cell
Cell: a = 5.278 Å, b = 6.407 Å, c = 9.200 Å, α = 71.84 °, β = 76.07 °, γ = 69.69 °
Cu ×1 at 0.0000 0.0000 0.0000; neighbours 2 N at 1.92 Å, 2 O at 1.96 Å
H ×2 at 0.0516 0.7921 0.4873; neighbours 1 N at 1.01 Å
H ×2 at 0.2663 0.8858 0.3225; neighbours 1 N at 1.02 Å
H ×2 at 0.1744 0.7303 0.7351; neighbours 1 N at 1.02 Å
H ×2 at 0.5206 0.6430 0.7409; neighbours 1 N at 1.01 Å
C ×2 at 0.7714 0.7791 0.3215; neighbours 2 N at 1.17–1.29 Å
C ×2 at 0.4309 0.7476 0.5260; neighbours 3 N at 1.33–1.35 Å
N ×2 at 0.8740 0.8104 0.1924; neighbours 1 C at 1.17 Å, 1 Cu at 1.92 Å
N ×2 at 0.6930 0.7402 0.4694; neighbours 2 C at 1.29–1.35 Å
N ×2 at 0.2383 0.8111 0.4379; neighbours 2 H at 1.01 Å, 1 C at 1.33 Å
N ×2 at 0.3691 0.6824 0.6789; neighbours 2 H at 1.01 Å, 1 C at 1.33 Å
Cl ×2 at 0.6710 0.7108 0.9512; neighbours 1 O at 1.68 Å
O ×2 at 0.8719 0.8830 0.8670; neighbours 1 Cl at 1.68 Å, 1 Cu at 1.96 Å
Volume 274.2 Å³ per formula unit, formation energy -48 kcal/mol

---

### CuH9CN4SCl3O
Space group P-1 (No. 2), 40 atoms in the conventional cell
Cell: a = 7.071 Å, b = 8.690 Å, c = 9.498 Å, α = 98.58 °, β = 108.92 °, γ = 90.77 °
Cu ×2 at 0.7891 0.9028 0.9051; neighbours 1 N at 1.89 Å, 1 Cl at 2.24 Å, 1 S at 2.24 Å
H ×2 at 0.7936 0.3050 0.9578; neighbours 1 O at 0.97 Å
H ×2 at 0.7314 0.5691 0.7470; neighbours 1 N at 1.03 Å
H ×2 at 0.9739 0.5081 0.8177; neighbours 1 N at 1.03 Å
H ×2 at 0.5342 0.4077 0.1991
H ×2 at 0.5751 0.9055 0.2572; neighbours 1 N at 1.03 Å
H ×2 at 0.8206 0.1457 0.5533; neighbours 1 Cl at 1.29 Å
H ×2 at 0.6387 0.8130 0.5545; neighbours 1 Cl at 1.30 Å
H ×2 at 0.5588 0.3422 0.2433
H ×2 at 0.6841 0.4440 0.9971; neighbours 1 O at 0.97 Å
C ×2 at 0.7335 0.7501 0.1681; neighbours 2 N at 1.16–1.33 Å
S ×2 at 0.6582 0.0197 0.0756; neighbours 1 N at 1.68 Å, 1 S at 2.22 Å, 1 Cu at 2.24 Å
N ×2 at 0.9360 0.7239 0.8957; neighbours 1 N at 1.23 Å, 1 Cu at 1.89 Å
N ×2 at 0.8767 0.5959 0.8164; neighbours 2 H at 1.03 Å, 1 N at 1.23 Å
N ×2 at 0.6648 0.8897 0.1907; neighbours 1 H at 1.03 Å, 1 C at 1.33 Å, 1 S at 1.68 Å
N ×2 at 0.8057 0.6323 0.1531; neighbours 1 C at 1.16 Å
Cl ×2 at 0.1151 0.7874 0.5366; neighbours 1 H at 1.29 Å
Cl ×2 at 0.7092 0.0308 0.7084; neighbours 1 Cu at 2.24 Å
Cl ×2 at 0.6061 0.6728 0.4773; neighbours 1 H at 1.30 Å
O ×2 at 0.6728 0.3582 0.9169; neighbours 2 H at 0.97 Å
Volume 272.4 Å³ per formula unit, formation energy -81 kcal/mol

---

### CuH12C3N6S3Cl
Space group P4_32_12 (No. 96), 208 atoms in the conventional cell
Cell: a = 13.265 Å, c = 13.576 Å
Cu ×8 at 0.4697 0.1454 0.3341; neighbours 4 S at 2.29–2.39 Å
H ×8 at 0.5289 0.4635 0.3706; neighbours 1 N at 1.01 Å
H ×8 at 0.5427 0.3370 0.3333; neighbours 1 N at 1.01 Å
H ×8 at 0.5152 0.8255 0.4026; neighbours 1 N at 1.01 Å
H ×8 at 0.5151 0.9572 0.4062; neighbours 1 N at 1.01 Å
H ×8 at 0.6291 0.2729 0.0067; neighbours 1 N at 1.01 Å
H ×8 at 0.7178 0.2147 0.0826; neighbours 1 N at 1.01 Å
H ×8 at 0.4224 0.7425 0.2897; neighbours 1 N at 1.02 Å
H ×8 at 0.3463 0.8104 0.2055; neighbours 1 N at 1.01 Å
H ×8 at 0.4715 0.3052 0.0616; neighbours 1 N at 1.02 Å
H ×8 at 0.4376 0.2741 0.1830; neighbours 1 N at 1.01 Å
H ×8 at 0.3774 0.5259 0.4079; neighbours 1 N at 1.02 Å
H ×8 at 0.2691 0.4509 0.4032; neighbours 1 N at 1.01 Å
C ×8 at 0.5813 0.2401 0.1458; neighbours 2 N at 1.33 Å, 1 S at 1.72 Å
C ×8 at 0.4295 0.8946 0.2987; neighbours 2 N at 1.32 Å, 1 S at 1.74 Å
C ×8 at 0.3997 0.3819 0.3629; neighbours 2 N at 1.32 Å, 1 S at 1.73 Å
S ×8 at 0.3877 0.0088 0.2515; neighbours 1 C at 1.74 Å, 2 Cu at 2.37–2.39 Å
S ×8 at 0.3429 0.2695 0.3305; neighbours 1 C at 1.73 Å, 1 Cu at 2.35 Å
S ×8 at 0.6165 0.1908 0.2578; neighbours 1 C at 1.72 Å, 1 Cu at 2.29 Å
N ×8 at 0.4985 0.3949 0.3563; neighbours 2 H at 1.01 Å, 1 C at 1.32 Å
N ×8 at 0.4907 0.8923 0.3753; neighbours 2 H at 1.01 Å, 1 C at 1.32 Å
N ×8 at 0.6484 0.2437 0.0730; neighbours 2 H at 1.01 Å, 1 C at 1.33 Å
N ×8 at 0.3998 0.8086 0.2586; neighbours 2 H at 1.01 Å, 1 C at 1.32 Å
N ×8 at 0.4900 0.2768 0.1288; neighbours 2 H at 1.01 Å, 1 C at 1.33 Å
N ×8 at 0.3440 0.4585 0.3935; neighbours 2 H at 1.01 Å, 1 C at 1.32 Å
Cl ×8 at 0.5025 0.3540 0.9011
Volume 298.6 Å³ per formula unit, formation energy -156 kcal/mol

---

### CuH8C2N4S2Cl
Space group P2_1/c (No. 14), 144 atoms in the conventional cell
Cell: a = 5.796 Å, b = 8.102 Å, c = 35.694 Å, β = 92.82 °
Cu ×4 at 0.7048 0.1780 0.6031; neighbours 3 S at 2.25–2.29 Å
Cu ×4 at 0.3789 0.2463 0.6574; neighbours 3 S at 2.24–2.30 Å
H ×4 at 0.5519 0.4462 0.5419; neighbours 1 N at 1.02 Å
H ×4 at 0.9953 0.4994 0.5745; neighbours 1 N at 1.01 Å
H ×4 at 0.0887 0.2000 0.7117; neighbours 1 N at 1.01 Å
H ×4 at 0.3238 0.0219 0.7936; neighbours 1 N at 1.01 Å
H ×4 at 0.0096 0.9814 0.5696; neighbours 1 N at 1.01 Å
H ×4 at 0.7696 0.7647 0.4939; neighbours 1 N at 1.01 Å
H ×4 at 0.2732 0.5188 0.5291; neighbours 1 N at 1.02 Å
H ×4 at 0.0884 0.4874 0.6218; neighbours 1 N at 1.01 Å
H ×4 at 0.0346 0.1145 0.7552; neighbours 1 N at 1.01 Å
H ×4 at 0.6068 0.0213 0.7800; neighbours 1 N at 1.01 Å
H ×4 at 0.8646 0.7020 0.6502; neighbours 1 N at 1.01 Å
H ×4 at 0.3629 0.9279 0.6757; neighbours 1 N at 1.01 Å
H ×4 at 0.4813 0.7980 0.5039; neighbours 1 N at 1.01 Å
H ×4 at 0.0594 0.8591 0.5307; neighbours 1 N at 1.01 Å
H ×4 at 0.7343 0.8625 0.6237; neighbours 1 N at 1.01 Å
H ×4 at 0.2240 0.7351 0.6773; neighbours 1 N at 1.01 Å
C ×4 at 0.3708 0.1157 0.7419; neighbours 2 N at 1.32 Å, 1 S at 1.72 Å
C ×4 at 0.3387 0.4686 0.5846; neighbours 2 N at 1.31 Å, 1 S at 1.75 Å
C ×4 at 0.0495 0.9140 0.6482; neighbours 2 N at 1.32 Å, 1 S at 1.73 Å
C ×4 at 0.7222 0.8926 0.5417; neighbours 2 N at 1.32 Å, 1 S at 1.73 Å
S ×4 at 0.5558 0.4251 0.6192; neighbours 1 C at 1.75 Å, 2 Cu at 2.27 Å
S ×4 at 0.5712 0.1496 0.7087; neighbours 1 C at 1.72 Å, 1 Cu at 2.24 Å
S ×4 at 0.5201 0.9756 0.5703; neighbours 1 C at 1.73 Å, 1 Cu at 2.25 Å
S ×4 at 0.0552 0.1157 0.6322; neighbours 1 C at 1.73 Å, 2 Cu at 2.29 Å
N ×4 at 0.9480 0.9063 0.5489; neighbours 2 H at 1.01 Å, 1 C at 1.33 Å
N ×4 at 0.2307 0.8523 0.6674; neighbours 2 H at 1.01 Å, 1 C at 1.32 Å
N ×4 at 0.1471 0.1415 0.7353; neighbours 2 H at 1.01 Å, 1 C at 1.32 Å
N ×4 at 0.8652 0.8205 0.6411; neighbours 2 H at 1.01 Å, 1 C at 1.32 Å
N ×4 at 0.6513 0.8083 0.5114; neighbours 2 H at 1.01 Å, 1 C at 1.32 Å
N ×4 at 0.1259 0.4980 0.5945; neighbours 2 H at 1.01 Å, 1 C at 1.32 Å
N ×4 at 0.3909 0.4792 0.5493; neighbours 2 H at 1.02 Å, 1 C at 1.31 Å
N ×4 at 0.4426 0.0616 0.7757; neighbours 2 H at 1.01 Å, 1 C at 1.33 Å
Cl ×4 at 0.0472 0.4842 0.6852
Cl ×4 at 0.8590 0.3202 0.5218
Volume 209.3 Å³ per formula unit, formation energy -119 kcal/mol

---

### CuSn3H27C9NCl
Space group P2_13 (No. 198), 336 atoms in the conventional cell
Cell: a = 15.144 Å
Cu ×4 at 0.2407 0.7407 0.7593; neighbours 1 N at 1.88 Å, 1 Cl at 2.12 Å
Cu ×4 at 0.7363 0.7363 0.7363; neighbours 1 N at 1.88 Å, 1 Cl at 2.11 Å
Sn ×12 at 0.1727 0.5416 0.7731; neighbours 1 N at 2.12 Å, 3 C at 2.14 Å
Sn ×12 at 0.5371 0.7230 0.6683; neighbours 1 N at 2.12 Å, 3 C at 2.14 Å
H ×12 at 0.1666 0.3878 0.8624; neighbours 1 C at 1.09 Å
H ×12 at 0.0674 0.4460 0.8820; neighbours 1 C at 1.09 Å
H ×12 at 0.1640 0.4748 0.9411; neighbours 1 C at 1.09 Å
H ×12 at 0.3166 0.4585 0.7086; neighbours 1 C at 1.09 Å
H ×12 at 0.3516 0.5522 0.7706; neighbours 1 C at 1.09 Å
H ×12 at 0.3097 0.5661 0.6620; neighbours 1 C at 1.09 Å
H ×12 at 0.0607 0.4706 0.6564; neighbours 1 C at 1.09 Å
H ×12 at 0.1032 0.5695 0.6103; neighbours 1 C at 1.09 Å
H ×12 at 0.0160 0.5738 0.6883; neighbours 1 C at 1.09 Å
H ×12 at 0.5263 0.8812 0.5848; neighbours 1 C at 1.09 Å
H ×12 at 0.6240 0.8789 0.6499; neighbours 1 C at 1.09 Å
H ×12 at 0.5198 0.8968 0.7006; neighbours 1 C at 1.09 Å
H ×12 at 0.4204 0.7180 0.8009; neighbours 1 C at 1.09 Å
H ×12 at 0.5280 0.7234 0.8475; neighbours 1 C at 1.09 Å
H ×12 at 0.4865 0.6213 0.8078; neighbours 1 C at 1.09 Å
H ×12 at 0.4690 0.5887 0.5707; neighbours 1 C at 1.09 Å
H ×12 at 0.4872 0.6806 0.5005; neighbours 1 C at 1.09 Å
H ×12 at 0.3946 0.6794 0.5724; neighbours 1 C at 1.09 Å
C ×12 at 0.1389 0.4524 0.8776; neighbours 3 H at 1.09 Å, 1 Sn at 2.14 Å
C ×12 at 0.3038 0.5278 0.7228; neighbours 3 H at 1.09 Å, 1 Sn at 2.14 Å
C ×12 at 0.0764 0.5394 0.6699; neighbours 3 H at 1.09 Å, 1 Sn at 2.14 Å
C ×12 at 0.5542 0.8618 0.6482; neighbours 3 H at 1.09 Å, 1 Sn at 2.14 Å
C ×12 at 0.4875 0.6923 0.7968; neighbours 3 H at 1.09 Å, 1 Sn at 2.14 Å
C ×12 at 0.4635 0.6601 0.5653; neighbours 3 H at 1.09 Å, 1 Sn at 2.14 Å
N ×4 at 0.1688 0.6688 0.8312; neighbours 1 Cu at 1.88 Å, 3 Sn at 2.12 Å
N ×4 at 0.6645 0.6645 0.6645; neighbours 1 Cu at 1.88 Å, 3 Sn at 2.12 Å
Cl ×4 at 0.3214 0.8214 0.6786; neighbours 1 Cu at 2.12 Å
Cl ×4 at 0.8168 0.8168 0.8168; neighbours 1 Cu at 2.11 Å
Volume 434.2 Å³ per formula unit, formation energy -129 kcal/mol

---

### CuH18C6P2Cl
Space group P2_13 (No. 198), 224 atoms in the conventional cell
Cell: a = 13.246 Å
Cu ×4 at 0.9585 0.4585 0.0415; neighbours 4 P at 2.25 Å
Cu ×4 at 0.6342 0.1342 0.3658; neighbours 2 Cl at 2.09 Å
P ×4 at 0.0565 0.5565 0.9435; neighbours 3 C at 1.82 Å, 1 Cu at 2.25 Å
P ×12 at 0.0349 0.4331 0.1917; neighbours 3 C at 1.82 Å, 1 Cu at 2.26 Å
H ×12 at 0.0631 0.6295 0.7753; neighbours 1 C at 1.09 Å
H ×12 at 0.9374 0.6219 0.8205; neighbours 1 C at 1.09 Å
H ×12 at 0.9996 0.5123 0.7753; neighbours 1 C at 1.09 Å
H ×12 at 0.9811 0.2655 0.2389; neighbours 1 C at 1.09 Å
H ×12 at 0.8974 0.3569 0.2860; neighbours 1 C at 1.09 Å
H ×12 at 0.0152 0.3379 0.3474; neighbours 1 C at 1.09 Å
H ×12 at 0.0942 0.5990 0.2396; neighbours 1 C at 1.09 Å
H ×12 at 0.0827 0.5192 0.3473; neighbours 1 C at 1.09 Å
H ×12 at 0.9734 0.5721 0.2917; neighbours 1 C at 1.09 Å
H ×12 at 0.2150 0.4465 0.1603; neighbours 1 C at 1.09 Å
H ×12 at 0.1693 0.3240 0.1326; neighbours 1 C at 1.09 Å
H ×12 at 0.1894 0.3606 0.2602; neighbours 1 C at 1.09 Å
C ×12 at 0.0097 0.5826 0.8168; neighbours 3 H at 1.09 Å, 1 P at 1.82 Å
C ×12 at 0.9770 0.3398 0.2744; neighbours 3 H at 1.09 Å, 1 P at 1.82 Å
C ×12 at 0.0481 0.5411 0.2759; neighbours 3 H at 1.09 Å, 1 P at 1.82 Å
C ×12 at 0.1647 0.3865 0.1860; neighbours 3 H at 1.09 Å, 1 P at 1.83 Å
Cl ×4 at 0.5431 0.0431 0.4569; neighbours 1 Cu at 2.09 Å
Cl ×4 at 0.7254 0.2254 0.2746; neighbours 1 Cu at 2.09 Å
Volume 290.5 Å³ per formula unit, formation energy -166 kcal/mol

---

### CuC2N2Cl4
Space group P1 (No. 1), 18 atoms in the conventional cell
Cell: a = 5.631 Å, b = 6.618 Å, c = 12.218 Å, α = 83.21 °, β = 88.73 °, γ = 89.96 °
Cu ×1 at 0.2532 0.5032 0.9914; neighbours 4 Cl at 2.26 Å
Cu ×1 at 0.2528 0.0032 0.9914; neighbours 4 Cl at 2.26 Å
C ×1 at 0.4404 0.9176 0.3809; neighbours 1 N at 1.16 Å, 1 Cl at 1.63 Å
C ×1 at 0.9311 0.5787 0.6278; neighbours 1 N at 1.16 Å, 1 Cl at 1.63 Å
C ×1 at 0.5531 0.0794 0.6266; neighbours 1 N at 1.16 Å, 1 Cl at 1.63 Å
C ×1 at 0.0694 0.4180 0.3804; neighbours 1 N at 1.16 Å, 1 Cl at 1.63 Å
N ×1 at 0.6462 0.9162 0.3819; neighbours 1 C at 1.16 Å
N ×1 at 0.1369 0.5807 0.6237; neighbours 1 C at 1.16 Å
N ×1 at 0.3478 0.0819 0.6217; neighbours 1 C at 1.16 Å
N ×1 at 0.8635 0.4165 0.3818; neighbours 1 C at 1.16 Å
Cl ×1 at 0.3581 0.4197 0.3793; neighbours 1 C at 1.63 Å
Cl ×1 at 0.8413 0.0763 0.6333; neighbours 1 C at 1.63 Å
Cl ×1 at 0.6423 0.5762 0.6334; neighbours 1 C at 1.63 Å
Cl ×1 at 0.1518 0.9193 0.3804; neighbours 1 C at 1.63 Å
Cl ×1 at 0.2561 0.7255 0.1185; neighbours 2 Cu at 2.26 Å
Cl ×1 at 0.2510 0.7809 0.8644; neighbours 2 Cu at 2.26 Å
Cl ×1 at 0.2527 0.2809 0.8645; neighbours 2 Cu at 2.26 Å
Cl ×1 at 0.2522 0.2256 0.1185; neighbours 2 Cu at 2.26 Å
Volume 226.0 Å³ per formula unit, formation energy 3 kcal/mol